Crystal structure (computed, ±3 kJ/mol per atom)

BaPrEuWO6
Space group F-43m (No. 216), 40 atoms in the conventional cell
Cell: a = 8.477 Å
Ba ×4; neighbours 12 O at 3.00 Å
Pr ×4; neighbours 6 O at 2.29 Å
Eu ×4; neighbours 12 O at 3.00 Å
W ×4; neighbours 6 O at 1.95 Å
O ×24; neighbours 1 W at 1.95 Å, 1 Pr at 2.29 Å, 2 Ba at 3.00 Å, 2 Eu at 3.00 Å
Volume 152.3 Å³ per formula unit, formation energy -2879 kJ/mol
Same arrangement of atoms: NaSrSmFeO6, KSrSmWO6, KNdHfTiO6, NaSrTbSeO6

Crystal structure (±0.03 eV/atom)

BaPrEuWO6
Space group P-1 (No. 2), 20 atoms in the conventional cell
Cell: a = 5.936 Å, b = 5.946 Å, c = 8.467 Å, α = 90.07 °, β = 90.21 °, γ = 90.23 °
Ba ×2 at 0.5036 0.4754 0.7489; neighbours 12 O at 2.68–3.61 Å
Pr ×1 at 0.0000 0.5000 0.0000; neighbours 6 O at 2.31–2.35 Å
Pr ×1 at 0.5000 0.0000 0.5000; neighbours 6 O at 2.28–2.38 Å
Eu ×2 at 0.9984 0.9681 0.7512; neighbours 8 O at 2.52–2.99 Å
W ×1 at 0.5000 0.0000 0.0000; neighbours 6 O at 1.93–2.01 Å
W ×1 at 0.0000 0.5000 0.5000; neighbours 6 O at 1.94–2.00 Å
O ×2 at 0.2265 0.8121 0.0448; neighbours 1 W at 2.00 Å, 1 Pr at 2.32 Å, 2 Eu at 2.55–2.98 Å, 2 Ba at 2.92–3.61 Å
O ×2 at 0.2693 0.3045 0.4760; neighbours 1 W at 1.99 Å, 1 Pr at 2.28 Å, 2 Ba at 2.68–2.88 Å, 1 Eu at 2.97 Å
O ×2 at 0.3137 0.2630 0.0270; neighbours 1 W at 1.93 Å, 1 Pr at 2.35 Å, 2 Ba at 2.68–2.90 Å, 1 Eu at 2.98 Å
O ×2 at 0.1796 0.7657 0.4549; neighbours 1 W at 1.94 Å, 1 Pr at 2.38 Å, 2 Eu at 2.58–2.99 Å, 2 Ba at 2.93–3.59 Å
O ×2 at 0.4215 0.9927 0.7690; neighbours 1 W at 2.01 Å, 1 Pr at 2.33 Å, 1 Eu at 2.52 Å, 2 Ba at 2.91–3.12 Å
O ×2 at 0.0545 0.5422 0.7316; neighbours 1 W at 2.00 Å, 1 Pr at 2.31 Å, 1 Eu at 2.56 Å, 2 Ba at 2.70–3.30 Å
Volume 149.4 Å³ per formula unit, formation energy −3.027 eV/atom